# Mixtures of solids and their lowest-energy products at 0 K (calculated)

CdS + Os: no products of lower energy found
PbSe2 + Rh2Se3 -> PbSe + 2 RhSe2   -12 ± 6 kcal/mol
3 CoI2 + 2 Tb -> 3 Co + 2 TbI3   -215 ± 5 kcal/mol